## Crystal structures (calculated, ±5 kJ/mol per atom)

CaH8Br2O12
Space group P1 (No. 1), 46 atoms in the conventional cell
Cell: a = 5.398 Å, b = 10.138 Å, c = 11.674 Å, α = 97.09 °, β = 93.34 °, γ = 101.94 °
Ca ×1 at 0.7909 0.7579 0.7490; neighbours 7 O at 2.26–2.98 Å
Ca ×1 at 0.2386 0.1977 0.1511; neighbours 5 O at 2.22–2.91 Å
H ×1 at 0.3875 0.9492 0.2254; neighbours 1 O at 0.97 Å
H ×1 at 0.6803 0.0263 0.7669; neighbours 1 O at 0.97 Å
H ×1 at 0.4915 0.4695 0.8469; neighbours 1 O at 0.98 Å
H ×1 at 0.5809 0.5180 0.1151; neighbours 1 O at 1.04 Å
H ×1 at 0.6082 0.2566 0.7608; neighbours 1 O at 0.98 Å
H ×1 at 0.5378 0.7185 0.2288; neighbours 1 O at 1.00 Å
H ×1 at 0.5261 0.7285 0.5389; neighbours 1 O at 0.97 Å
H ×1 at 0.3980 0.4078 0.5869; neighbours 1 O at 0.98 Å
H ×1 at 0.4392 0.2624 0.5986; neighbours 1 O at 0.97 Å
H ×1 at 0.7083 0.8391 0.4863; neighbours 1 O at 0.96 Å
H ×1 at 0.4832 0.3591 0.0020; neighbours 1 O at 0.97 Å
H ×1 at 0.6058 0.6571 0.9789; neighbours 1 O at 0.98 Å
H ×1 at 0.8228 0.6387 0.1515; neighbours 1 O at 0.96 Å
H ×1 at 0.2790 0.3437 0.8023; neighbours 1 O at 0.97 Å
H ×1 at 0.3934 0.6810 0.8919; neighbours 1 O at 0.99 Å
H ×1 at 0.7394 0.2867 0.1130; neighbours 1 O at 0.99 Å
Br ×1 at 0.1721 0.8485 0.0283; neighbours 2 O at 1.80–2.13 Å
Br ×1 at 0.7723 0.0900 0.9723; neighbours 2 O at 2.03–2.09 Å
Br ×1 at 0.1870 0.6829 0.3288; neighbours 1 O at 1.82 Å
Br ×1 at 0.9347 0.2443 0.6409; neighbours 1 O at 1.86 Å
O ×1 at 0.4460 0.5838 0.6438; neighbours 1 O at 1.38 Å, 1 Ca at 2.44 Å
O ×1 at 0.4628 0.3693 0.3266; neighbours 1 O at 1.28 Å, 1 Ca at 2.58 Å
O ×1 at 0.8225 0.4429 0.4273; neighbours 1 O at 1.25 Å
O ×1 at 0.0755 0.6501 0.6338; neighbours 1 O at 1.31 Å, 1 Ca at 2.44 Å
O ×1 at 0.1983 0.9505 0.6547; neighbours 1 O at 1.20 Å, 1 Ca at 2.98 Å
O ×1 at 0.0071 0.1365 0.3630; neighbours 1 O at 1.20 Å, 1 Ca at 2.91 Å
O ×1 at 0.4974 0.3662 0.0857; neighbours 1 H at 0.97 Å, 1 Ca at 2.22 Å
O ×1 at 0.5589 0.6541 0.8961; neighbours 2 H at 0.98 Å, 1 Ca at 2.40 Å
O ×1 at 0.1305 0.7518 0.8857; neighbours 1 Br at 1.80 Å, 1 Ca at 2.37 Å
O ×1 at 0.8320 0.2161 0.1311; neighbours 1 H at 0.99 Å, 1 Br at 2.09 Å, 1 Ca at 2.24 Å
O ×1 at 0.6442 0.6229 0.1271; neighbours 2 H at 0.96–1.04 Å
O ×1 at 0.4511 0.3703 0.8378; neighbours 2 H at 0.97 Å
O ×1 at 0.0738 0.5033 0.0221; neighbours 1 O at 1.21 Å
O ×1 at 0.9732 0.4506 0.9279; neighbours 1 O at 1.21 Å
O ×1 at 0.2705 0.9896 0.1829; neighbours 1 H at 0.97 Å, 1 Br at 2.13 Å, 1 Ca at 2.23 Å
O ×1 at 0.7262 0.9655 0.8185; neighbours 1 H at 0.97 Å, 1 Br at 2.03 Å, 1 Ca at 2.26 Å
O ×1 at 0.6697 0.8049 0.5579; neighbours 2 H at 0.96 Å, 1 Ca at 2.42 Å
O ×1 at 0.3379 0.3116 0.5555; neighbours 2 H at 0.97 Å
O ×1 at 0.6736 0.3458 0.3647; neighbours 2 O at 1.25–1.28 Å
O ×1 at 0.2128 0.5802 0.6876; neighbours 2 O at 1.31–1.38 Å
O ×1 at 0.2158 0.9650 0.5544; neighbours 1 O at 1.20 Å
O ×1 at 0.8306 0.0410 0.3594; neighbours 1 O at 1.20 Å
O ×1 at 0.4867 0.7811 0.2917; neighbours 1 H at 1.00 Å, 1 Br at 1.82 Å
O ×1 at 0.6261 0.1836 0.7002; neighbours 1 H at 0.98 Å, 1 Br at 1.86 Å
Volume 309.0 Å³ per formula unit, formation energy -1657 kJ/mol

CaH8Br2O12
Space group P-1 (No. 2), 46 atoms in the conventional cell
Cell: a = 5.483 Å, b = 7.950 Å, c = 11.785 Å, α = 80.81 °, β = 88.61 °, γ = 89.77 °
Ca ×2 at 0.9801 0.7710 0.2595; neighbours 8 O at 2.34–2.59 Å
H ×2 at 0.2879 0.6775 0.0638; neighbours 1 O at 0.97 Å
H ×2 at 0.1717 0.5107 0.1252; neighbours 1 O at 0.97 Å
H ×2 at 0.4161 0.9385 0.3400; neighbours 1 O at 0.97 Å
H ×2 at 0.3066 0.8214 0.4467; neighbours 1 O at 0.96 Å
H ×2 at 0.7951 0.0934 0.3159; neighbours 1 O at 0.97 Å
H ×2 at 0.6849 0.0869 0.1979; neighbours 1 O at 0.97 Å
H ×2 at 0.6932 0.4485 0.2944; neighbours 1 O at 0.96 Å
H ×2 at 0.5384 0.5710 0.2097; neighbours 1 O at 0.97 Å
Br ×2 at 0.7396 0.8306 0.9425; neighbours 4 O at 1.61 Å
Br ×2 at 0.8404 0.6741 0.5868; neighbours 4 O at 1.60–1.62 Å
O ×2 at 0.2369 0.6188 0.1393; neighbours 2 H at 0.97 Å, 1 Ca at 2.43 Å
O ×2 at 0.2673 0.8826 0.3721; neighbours 2 H at 0.96 Å, 1 Ca at 2.35 Å
O ×2 at 0.7303 0.0151 0.2688; neighbours 2 H at 0.97 Å, 1 Ca at 2.39 Å
O ×2 at 0.6977 0.5570 0.2443; neighbours 2 H at 0.96 Å, 1 Ca at 2.34 Å
O ×2 at 0.7627 0.8614 0.0736; neighbours 1 Br at 1.61 Å, 1 Ca at 2.52 Å
O ×2 at 0.9483 0.7014 0.9111; neighbours 1 Br at 1.61 Å
O ×2 at 0.4724 0.7537 0.9264; neighbours 1 Br at 1.62 Å
O ×2 at 0.7604 0.0119 0.8602; neighbours 1 Br at 1.61 Å, 1 Ca at 2.48 Å
O ×2 at 0.1166 0.7356 0.6058; neighbours 1 Br at 1.62 Å
O ×2 at 0.8367 0.4686 0.6043; neighbours 1 Br at 1.61 Å, 1 Ca at 2.51 Å
O ×2 at 0.7598 0.7504 0.4581; neighbours 1 Br at 1.61 Å, 1 Ca at 2.59 Å
O ×2 at 0.6535 0.7364 0.6779; neighbours 1 Br at 1.60 Å
Volume 253.5 Å³ per formula unit, formation energy -1801 kJ/mol

CaZnH10Br4O5
Space group P-1 (No. 2), 42 atoms in the conventional cell
Cell: a = 8.581 Å, b = 8.873 Å, c = 9.123 Å, α = 90.45 °, β = 111.38 °, γ = 95.48 °
Ca ×2 at 0.5387 0.7370 0.7569; neighbours 4 O at 2.22–2.41 Å, 2 Br at 2.89–3.14 Å
Zn ×2 at 0.9174 0.7348 0.9642; neighbours 3 O at 1.91–2.01 Å, 1 Br at 2.38 Å
H ×2 at 0.8048 0.5788 0.7163; neighbours 1 O at 0.96 Å
H ×2 at 0.8053 0.0591 0.3541; neighbours 1 Br at 1.44 Å
H ×2 at 0.4789 0.4072 0.6932; neighbours 1 O at 0.97 Å
H ×2 at 0.3381 0.4429 0.7561; neighbours 1 O at 0.97 Å
H ×2 at 0.3248 0.7547 0.9650; neighbours 1 O at 0.97 Å
H ×2 at 0.4547 0.6440 0.0377; neighbours 1 O at 0.97 Å
H ×2 at 0.0891 0.7189 0.4525; neighbours 1 Br at 1.44 Å
H ×2 at 0.7899 0.2052 0.8418; neighbours 1 O at 0.97 Å
H ×2 at 0.7310 0.8933 0.0437; neighbours 1 O at 0.96 Å
H ×2 at 0.8142 0.0586 0.9467; neighbours 1 O at 1.03 Å
Br ×2 at 0.6469 0.9696 0.2739; neighbours 1 H at 1.44 Å, 1 Ca at 3.14 Å
Br ×2 at 0.8903 0.5552 0.1484; neighbours 1 Zn at 2.38 Å
Br ×2 at 0.3578 0.7199 0.4196; neighbours 1 Ca at 2.89 Å
Br ×2 at 0.9845 0.7405 0.5420; neighbours 1 H at 1.44 Å
O ×2 at 0.7808 0.6733 0.7513; neighbours 1 H at 0.96 Å, 1 Zn at 1.91 Å, 1 Ca at 2.22 Å
O ×2 at 0.4543 0.4715 0.7675; neighbours 2 H at 0.97 Å, 1 Ca at 2.41 Å
O ×2 at 0.4310 0.7257 0.9652; neighbours 2 H at 0.97 Å, 1 Ca at 2.40 Å
O ×2 at 0.8425 0.1741 0.9495; neighbours 2 H at 0.97–1.03 Å, 1 Zn at 2.00 Å
O ×2 at 0.7604 0.8920 0.9513; neighbours 1 H at 0.96 Å, 1 Zn at 2.01 Å, 1 Ca at 2.38 Å
Volume 321.6 Å³ per formula unit, formation energy -2368 kJ/mol

## Crystal structures (±0.7 kcal/mol per atom)

### KCaBr3
Space group Cmcm (No. 63), 20 atoms in the conventional cell
Cell: a = 4.218 Å, b = 13.983 Å, c = 10.632 Å
K ×4; neighbours 8 Br at 3.22–3.62 Å
Ca ×4; neighbours 6 Br at 2.84–2.90 Å
Br ×8; neighbours 2 Ca at 2.90 Å, 3 K at 3.37–3.62 Å
Br ×4; neighbours 2 Ca at 2.84 Å, 2 K at 3.22 Å
Volume 156.8 Å³ per formula unit, formation energy -257 kcal/mol

### KCaBr3
Space group Cm (No. 8), 10 atoms in the conventional cell
Cell: a = 7.974 Å, b = 7.976 Å, c = 5.670 Å, β = 90.87 °
K ×2; neighbours 7 Br at 3.43–4.05 Å
Ca ×2; neighbours 6 Br at 2.81–2.87 Å
Br ×4; neighbours 2 Ca at 2.82 Å, 2 K at 3.43–3.52 Å
Br ×2; neighbours 2 Ca at 2.81–2.87 Å, 3 K at 3.82–4.05 Å
Volume 180.3 Å³ per formula unit, formation energy -248 kcal/mol

### KCaBr3
Space group Pnma (No. 62), 20 atoms in the conventional cell
Cell: a = 7.965 Å, b = 10.868 Å, c = 7.495 Å
K ×4; neighbours 8 Br at 3.24–3.83 Å
Ca ×4; neighbours 6 Br at 2.86–2.88 Å
Br ×8; neighbours 2 Ca at 2.87 Å, 3 K at 3.26–3.83 Å
Br ×4; neighbours 2 Ca at 2.86 Å, 2 K at 3.24–3.26 Å
Volume 162.2 Å³ per formula unit, formation energy -256 kcal/mol

### Ca9La5Br33
Space group P-1 (No. 2), 94 atoms in the conventional cell
Cell: a = 11.720 Å, b = 11.727 Å, c = 21.992 Å, α = 98.19 °, β = 99.96 °, γ = 109.27 °
Ca ×2; neighbours 7 Br at 2.93–3.20 Å
Ca ×2; neighbours 8 Br at 2.99–3.38 Å
Ca ×2; neighbours 9 Br at 2.90–3.79 Å
Ca ×2; neighbours 8 Br at 2.97–3.22 Å
Ca ×2; neighbours 7 Br at 2.86–3.22 Å
Ca ×2; neighbours 8 Br at 3.01–3.41 Å
Ca ×2; neighbours 7 Br at 2.92–3.38 Å
Ca ×2; neighbours 6 Br at 2.82–3.03 Å
Ca ×2; neighbours 6 Br at 2.91–3.15 Å
La ×2; neighbours 9 Br at 2.99–3.21 Å
La ×2; neighbours 9 Br at 2.98–3.26 Å
La ×2; neighbours 8 Br at 2.90–3.30 Å
La ×2; neighbours 8 Br at 2.94–3.20 Å
La ×2; neighbours 8 Br at 2.93–3.18 Å
Br ×2; neighbours 2 Ca at 2.95 Å, 1 La at 2.98 Å
Br ×2; neighbours 2 Ca at 3.08–3.38 Å, 2 La at 3.18 Å
Br ×2; neighbours 3 Ca at 2.93–3.38 Å, 1 La at 3.02 Å
Br ×2; neighbours 2 Ca at 2.96–2.99 Å, 1 La at 3.00 Å
Br ×2; neighbours 2 La at 2.98–3.07 Å, 1 Ca at 3.07 Å
Br ×2; neighbours 2 Ca at 2.91–2.95 Å, 1 La at 3.26 Å
Br ×2; neighbours 2 La at 2.90–3.15 Å, 1 Ca at 3.15 Å
Br ×2; neighbours 1 Ca at 3.13 Å, 2 La at 3.20 Å
Br ×2; neighbours 2 Ca at 2.92–3.11 Å, 1 La at 3.17 Å
Br ×2; neighbours 2 Ca at 2.90–2.97 Å, 1 La at 2.99 Å
Br ×2; neighbours 2 La at 3.11–3.13 Å, 1 Ca at 3.12 Å
Br ×2; neighbours 2 Ca at 2.89–2.94 Å, 1 La at 3.16 Å
Br ×2; neighbours 2 La at 3.08 Å, 1 Ca at 3.12 Å
Br ×2; neighbours 3 Ca at 2.91–2.99 Å
Br ×2; neighbours 2 La at 2.95 Å, 1 Ca at 3.20 Å
Br ×2; neighbours 4 Ca at 2.84–3.79 Å
Br ×2; neighbours 1 La at 2.97 Å, 3 Ca at 3.00–3.41 Å
Br ×2; neighbours 4 Ca at 2.99–3.18 Å
Br ×2; neighbours 2 La at 2.93–3.05 Å, 1 Ca at 3.04 Å
Br ×2; neighbours 3 Ca at 2.91–3.15 Å, 1 La at 3.30 Å
Br ×2; neighbours 1 La at 2.95 Å, 2 Ca at 3.00–3.08 Å
Br ×2; neighbours 3 Ca at 2.86–3.27 Å, 1 La at 3.18 Å
Br ×2; neighbours 3 Ca at 2.98–3.06 Å, 1 La at 3.20 Å
Br ×2; neighbours 1 Ca at 2.99 Å, 2 La at 3.03–3.05 Å
Br ×2; neighbours 1 Ca at 3.01 Å, 2 La at 3.03–3.13 Å
Br ×2; neighbours 1 Ca at 2.92 Å, 2 La at 3.02–3.14 Å
Br ×2; neighbours 2 Ca at 2.99–3.02 Å, 1 La at 3.06 Å
Br ×2; neighbours 2 La at 2.94–3.01 Å
Br ×2; neighbours 2 Ca at 2.86–3.03 Å, 1 La at 3.03 Å
Br ×2; neighbours 1 La at 3.00 Å, 2 Ca at 3.02–3.30 Å
Br ×2; neighbours 2 Ca at 3.03–3.12 Å, 2 La at 3.05–3.14 Å
Br ×2; neighbours 4 Ca at 2.99–3.22 Å
Br ×2; neighbours 2 Ca at 2.82–3.05 Å, 1 La at 3.20 Å
Volume 1372.3 Å³ per formula unit, formation energy -2425 kcal/mol

### Ca2NBr
Space group R-3m (No. 166), 12 atoms in the conventional cell
Cell: a = 3.697 Å, c = 20.451 Å
Ca ×6; neighbours 3 N at 2.45 Å, 3 Br at 3.06 Å
Br ×3; neighbours 6 Ca at 3.06 Å
N ×3; neighbours 6 Ca at 2.45 Å
Volume 80.7 Å³ per formula unit, formation energy -146 kcal/mol
Same arrangement of atoms: RbDyO2, RbYbO2, CsErS2, Mg2NCl

### CaP4Br12O4
Space group P1 (No. 1), 21 atoms in the conventional cell
Cell: a = 5.508 Å, b = 10.565 Å, c = 10.931 Å, α = 76.58 °, β = 89.25 °, γ = 82.63 °
Ca ×1; neighbours 2 O at 2.29–2.31 Å, 4 Br at 2.83–3.29 Å
P ×1; neighbours 1 O at 1.48 Å, 3 Br at 2.15 Å
P ×1; neighbours 1 O at 1.47 Å, 3 Br at 2.14–2.16 Å
P ×1; neighbours 1 O at 1.47 Å, 2 Br at 2.37–2.58 Å
P ×1; neighbours 1 O at 1.46 Å, 3 Br at 2.15–2.18 Å
Br ×1; neighbours 1 P at 2.16 Å
Br ×1; neighbours 1 P at 2.15 Å
Br ×1; neighbours 1 P at 2.17 Å
Br ×1; neighbours 2 Ca at 2.83 Å
Br ×1; neighbours 1 P at 2.15 Å
Br ×1; neighbours 1 P at 2.14 Å
Br ×1; neighbours 1 P at 2.14 Å
Br ×1; neighbours 1 P at 2.37 Å
Br ×1; neighbours 1 P at 2.58 Å, 1 Ca at 2.83 Å
Br ×1; neighbours 1 P at 2.15 Å
Br ×1; neighbours 1 P at 2.18 Å, 1 Ca at 3.29 Å
Br ×1; neighbours 1 P at 2.15 Å
O ×1; neighbours 1 P at 1.47 Å, 1 Ca at 2.31 Å
O ×1; neighbours 1 P at 1.47 Å
O ×1; neighbours 1 P at 1.48 Å, 1 Ca at 2.29 Å
O ×1; neighbours 1 P at 1.46 Å
Volume 613.5 Å³ per formula unit, formation energy -524 kcal/mol

### CaP4Br12O4
Space group P1 (No. 1), 21 atoms in the conventional cell
Cell: a = 5.415 Å, b = 10.582 Å, c = 10.980 Å, α = 95.35 °, β = 97.16 °, γ = 91.66 °
Ca ×1; neighbours 1 O at 2.26 Å, 5 Br at 2.79–3.16 Å
P ×1; neighbours 1 O at 1.46 Å, 3 Br at 2.16–2.18 Å
P ×1; neighbours 1 O at 1.48 Å, 3 Br at 2.13–2.15 Å
P ×1; neighbours 1 O at 1.47 Å, 2 Br at 2.46–2.52 Å
P ×1; neighbours 1 O at 1.46 Å, 3 Br at 2.15–2.19 Å
Br ×1; neighbours 1 P at 2.14 Å
Br ×1; neighbours 1 P at 2.15 Å
Br ×1; neighbours 1 P at 2.16 Å
Br ×1; neighbours 1 P at 2.46 Å, 1 Ca at 2.92 Å
Br ×1; neighbours 1 P at 2.16 Å
Br ×1; neighbours 1 P at 2.15 Å
Br ×1; neighbours 1 P at 2.13 Å
Br ×1; neighbours 1 P at 2.52 Å, 1 Ca at 2.87 Å
Br ×1; neighbours 2 Ca at 2.79–2.84 Å
Br ×1; neighbours 1 P at 2.18 Å
Br ×1; neighbours 1 P at 2.19 Å, 1 Ca at 3.16 Å
Br ×1; neighbours 1 P at 2.16 Å
O ×1; neighbours 1 P at 1.48 Å, 1 Ca at 2.26 Å
O ×1; neighbours 1 P at 1.47 Å
O ×1; neighbours 1 P at 1.46 Å
O ×1; neighbours 1 P at 1.46 Å
Volume 621.0 Å³ per formula unit, formation energy -513 kcal/mol

### CaZn2Br6O6
Space group P-1 (No. 2), 30 atoms in the conventional cell
Cell: a = 7.180 Å, b = 9.921 Å, c = 10.169 Å, α = 73.66 °, β = 78.54 °, γ = 73.89 °
Ca ×2; neighbours 5 O at 2.27–2.58 Å, 1 Br at 3.11 Å
Zn ×2; neighbours 1 O at 1.90 Å, 3 Br at 2.41–2.53 Å
Zn ×2; neighbours 1 O at 1.93 Å, 3 Br at 2.44–2.47 Å
Br ×2; neighbours 2 Zn at 2.46 Å
Br ×2; neighbours 1 O at 1.83 Å
Br ×2; neighbours 2 Zn at 2.41–2.44 Å
Br ×2; neighbours 2 Zn at 2.46–2.53 Å, 1 Ca at 3.11 Å
Br ×2; neighbours 1 O at 1.83 Å
Br ×2; neighbours 1 O at 1.86 Å
O ×2; neighbours 1 Br at 1.83 Å, 1 Zn at 1.93 Å, 1 Ca at 2.30 Å
O ×2; neighbours 1 O at 1.28 Å, 1 Ca at 2.58 Å
O ×2; neighbours 1 O at 1.26 Å
O ×2; neighbours 1 Br at 1.83 Å, 2 Ca at 2.35 Å
O ×2; neighbours 1 Br at 1.86 Å, 1 Zn at 1.90 Å, 1 Ca at 2.27 Å
O ×2; neighbours 2 O at 1.26 Å
Volume 331.0 Å³ per formula unit, formation energy -263 kcal/mol